# Crystal structures (calculated, ±0.03 eV per atom)

Ba2Co4Y2O9
Space group Pm (No. 6), 17 atoms in the conventional cell
Cell: a = 8.250 Å, b = 3.657 Å, c = 8.604 Å, β = 117.90 °
Ba ×1 at 0.9947 0.0000 0.5037
Ba ×1 at 0.4848 0.0000 0.4721
Y ×1 at 0.2361 0.0000 0.0047
Y ×1 at 0.7777 0.0000 0.0143
Co ×1 at 0.1240 0.5000 0.2544
Co ×1 at 0.8461 0.5000 0.7391
Co ×1 at 0.6096 0.5000 0.2123
Co ×1 at 0.3893 0.5000 0.7614
O ×1 at 0.2577 0.5000 0.5121
O ×1 at 0.7393 0.5000 0.4834
O ×1 at 0.3496 0.5000 0.1972
O ×1 at 0.6363 0.5000 0.8175
O ×1 at 0.8509 0.5000 0.2027
O ×1 at 0.1932 0.5000 0.8116
O ×1 at 0.5438 0.0000 0.0858
O ×1 at 0.0886 0.0000 0.1734
O ×1 at 0.9132 0.0000 0.8189
Volume 229.4 Å³ per formula unit, formation energy -41.24 eV per formula unit

---

BaCo2YO5
Space group Pmm2 (No. 25), 18 atoms in the conventional cell
Cell: a = 3.892 Å, b = 7.761 Å, c = 7.443 Å
Ba ×2 at 0.5000 0.2455 0.0036
Y ×2 at 0.5000 0.2502 0.5016
Co ×1 at 0.0000 0.5000 0.7533
Co ×1 at 0.0000 0.0000 0.7357
Co ×1 at 0.0000 0.5000 0.2665
Co ×1 at 0.0000 0.0000 0.2578
O ×2 at 0.0000 0.2419 0.3102
O ×1 at 0.5000 0.0000 0.6833
O ×1 at 0.5000 0.0000 0.3059
O ×1 at 0.0000 0.0000 0.0005
O ×2 at 0.0000 0.2575 0.6840
O ×1 at 0.5000 0.5000 0.6891
O ×1 at 0.5000 0.5000 0.3129
O ×1 at 0.0000 0.5000 0.9961
Volume 112.4 Å³ per formula unit, formation energy -21.63 eV per formula unit

---

Ba3Co3Y5O15
Space group P2_1/c (No. 14), 104 atoms in the conventional cell
Cell: a = 7.040 Å, b = 11.905 Å, c = 18.374 Å, β = 112.47 °
Ba ×4 at 0.9464 0.1073 0.9179
Ba ×4 at 0.6688 0.1050 0.5825
Ba ×4 at 0.3337 0.1072 0.2547
Y ×4 at 0.7930 0.7034 0.9145
Y ×4 at 0.1296 0.7105 0.2475
Y ×4 at 0.5318 0.9333 0.9223
Y ×4 at 0.1838 0.9129 0.5823
Y ×4 at 0.8505 0.9276 0.2445
Co ×4 at 0.2639 0.3312 0.9191
Co ×4 at 0.8849 0.3464 0.5845
Co ×4 at 0.5489 0.3501 0.2509
O ×4 at 0.4928 0.5553 0.6775
O ×4 at 0.1779 0.5742 0.3393
O ×4 at 0.8321 0.5648 0.0035
O ×4 at 0.0096 0.4327 0.8368
O ×4 at 0.7045 0.4455 0.5129
O ×4 at 0.3439 0.4397 0.1726
O ×4 at 0.4762 0.7619 0.8264
O ×4 at 0.1283 0.7719 0.4896
O ×4 at 0.8313 0.7803 0.1629
O ×4 at 0.3451 0.2245 0.0050
O ×4 at 0.0261 0.2285 0.6674
O ×4 at 0.6927 0.2299 0.3283
O ×4 at 0.8417 0.8959 0.9090
O ×4 at 0.5176 0.9051 0.5812
O ×4 at 0.1831 0.9040 0.2509
Volume 355.7 Å³ per formula unit, formation energy -75.85 eV per formula unit

---

Ba2Co3YO8
Space group P4/mmm (No. 123), 14 atoms in the conventional cell
Cell: a = 3.882 Å, c = 11.660 Å
Ba ×2 at 0.0000 0.0000 0.1678
Y ×1 at 0.0000 0.0000 0.5000
Co ×2 at 0.5000 0.5000 0.3369
Co ×1 at 0.5000 0.5000 0.0000
O ×4 at 0.5000 0.0000 0.3816
O ×2 at 0.0000 0.5000 0.0000
O ×2 at 0.5000 0.5000 0.1851
Volume 175.7 Å³ per formula unit, formation energy -31.69 eV per formula unit


# Polymorphs of BaYFe4O7 (±7 meV/atom)

1) F-43m, 180.6 Å³ per formula unit, relative energy 28 meV/atom
   Ba: 12 O at 3.17 Å
   Y: 6 O at 2.23 Å
   Fe: 4 O at 1.93–2.02 Å
   O: 2 to 4 Fe at 1.93–2.02 Å, 0 to 1 Y at 2.23 Å, 0 to 2 Ba at 3.17 Å
2) C2, 176.5 Å³ per formula unit, relative energy 0 meV/atom
   Ba: 10 O at 2.69–3.63 Å
   Y: 6 O at 2.23–2.29 Å
   Fe: 4 O at 1.90–2.04 Å
   O: 2 to 4 Fe at 1.90–2.04 Å, 0 to 1 Y at 2.23–2.29 Å, 0 to 2 Ba at 2.69–3.63 Å
3) Cc, 178.2 Å³ per formula unit, relative energy 0 meV/atom
   Ba: 11 O at 2.67–3.62 Å
   Y: 6 O at 2.25–2.28 Å
   Fe: 4 O at 1.88–2.09 Å
   O: 2 to 4 Fe at 1.88–2.09 Å, 0 to 1 Y at 2.25–2.28 Å, 0 to 2 Ba at 2.67–3.62 Å


# Polymorphs of BaCoCuYO5 (±6 kJ/mol)

1) P4/nmm, 112.2 Å³ per formula unit, relative energy 1.2 kJ/mol
   Ba: 12 O at 2.73–3.05 Å
   Y: 8 O at 2.39 Å
   Co: 5 O at 1.78–1.98 Å
   Cu: 5 O at 1.96–2.24 Å
   O: 1 Cu at 1.96 Å, 1 Co at 1.98 Å, 2 Y at 2.39 Å, 2 Ba at 3.05 Å
   O: 1 Co at 1.78 Å, 1 Cu at 2.24 Å, 4 Ba at 2.73 Å
2) P4mm, 113.0 Å³ per formula unit, relative energy 0.0 kJ/mol
   Ba: 12 O at 2.75–3.28 Å
   Y: 8 O at 2.35–2.43 Å
   Co: 5 O at 1.77–2.00 Å
   Cu: 5 O at 1.93–2.32 Å
   O: 2 Co at 2.00 Å, 2 Y at 2.35 Å, 2 Ba at 3.28 Å
   O: 2 Cu at 1.93 Å, 2 Y at 2.43 Å, 2 Ba at 2.88 Å
   O: 1 Co at 1.77 Å, 1 Cu at 2.32 Å, 4 Ba at 2.75 Å


# Crystal structures (±0.03 eV per atom)

Ba2Co4Y2O11
Space group Pmmm (No. 47), 19 atoms in the conventional cell
Cell: a = 3.810 Å, b = 7.459 Å, c = 7.834 Å
Ba ×2 at 0.5000 0.0000 0.7529
Y ×2 at 0.5000 0.5000 0.7308
Co ×2 at 0.0000 0.2525 0.5000
Co ×2 at 0.0000 0.2591 0.0000
O ×1 at 0.0000 0.0000 0.5000
O ×2 at 0.5000 0.3159 0.0000
O ×2 at 0.5000 0.2739 0.5000
O ×4 at 0.0000 0.2999 0.7664
O ×1 at 0.0000 0.0000 0.0000
O ×1 at 0.0000 0.5000 0.5000
Volume 222.6 Å³ per formula unit, formation energy -43.90 eV per formula unit

BaCoY2O5
Space group Pnma (No. 62), 36 atoms in the conventional cell
Cell: a = 12.244 Å, b = 5.692 Å, c = 7.042 Å
Ba ×4 at 0.9004 0.7500 0.4222
Y ×4 at 0.2915 0.7500 0.6207
Y ×4 at 0.0743 0.7500 0.8998
Co ×4 at 0.6519 0.7500 0.1927
O ×8 at 0.4349 0.4960 0.6680
O ×8 at 0.2250 0.0012 0.8609
O ×4 at 0.1019 0.7500 0.5754
Volume 122.7 Å³ per formula unit, formation energy -28.54 eV per formula unit

BaCo2YO5
Space group P4/mmm (No. 123), 9 atoms in the conventional cell
Cell: a = 3.877 Å, c = 7.436 Å
Ba ×1 at 0.0000 0.0000 0.0000
Y ×1 at 0.0000 0.0000 0.5000
Co ×2 at 0.5000 0.5000 0.2579
O ×1 at 0.5000 0.5000 0.0000
O ×4 at 0.5000 0.0000 0.6884
Volume 111.8 Å³ per formula unit, formation energy -21.61 eV per formula unit

Ba2Co3YO7
Space group Pmmm (No. 47), 13 atoms in the conventional cell
Cell: a = 3.853 Å, b = 3.936 Å, c = 11.308 Å
Ba ×2 at 0.0000 0.0000 0.3188
Y ×1 at 0.0000 0.0000 0.0000
Co ×2 at 0.5000 0.5000 0.1559
Co ×1 at 0.5000 0.5000 0.5000
O ×1 at 0.5000 0.0000 0.5000
O ×2 at 0.0000 0.5000 0.1242
O ×2 at 0.5000 0.0000 0.1246
O ×2 at 0.5000 0.5000 0.3380
Volume 171.5 Å³ per formula unit, formation energy -29.86 eV per formula unit


# Polymorphs of Ba2MgCu4YO8 (±10 kJ/mol)

1) Pm, 216.2 Å³ per formula unit, relative energy 146.4 kJ/mol; a = 3.864 Å, b = 3.940 Å, c = 14.291 Å, β = 96.5 °
   Ba: 6 to 10 O at 2.62–3.09 Å
   Y: 8 O at 2.30–2.60 Å
   Mg: 4 O at 1.99–2.10 Å
   Cu: 4 to 5 O at 1.86–2.22 Å
   O: 1 to 3 Cu at 1.86–2.22 Å, 0 to 4 Ba at 2.62–3.09 Å, 0 to 2 Mg at 1.99–2.10 Å, 0 to 2 Y at 2.30–2.60 Å
2) Pm, 221.0 Å³ per formula unit, relative energy 0.0 kJ/mol; a = 3.773 Å, b = 3.865 Å, c = 15.239 Å, β = 96.0 °
   Ba: 8 to 10 O at 2.71–3.36 Å
   Y: 8 O at 2.36–2.41 Å
   Mg: 4 O at 1.97–2.08 Å
   Cu: 2 to 5 O at 1.79–2.42 Å
   O: 1 to 2 Cu at 1.79–2.42 Å, 0 to 4 Ba at 2.71–3.36 Å, 0 to 2 Y at 2.36–2.41 Å, 0 to 2 Mg at 1.97–2.08 Å


# BaYT5, T = Cl, Br and I, space group C2/c (No. 15) (±3 kJ/mol per atom)

compound  a (Å)  b (Å)   c (Å)  β (°)  T–Y distance (Å)  formation energy (kJ/mol)
BaYCl5    5.460  19.002  6.738  92.9   2.69              -1902
BaYBr5    5.803  19.979  7.092  93.0   2.85              -1571
BaYI5     6.306  21.493  7.644  93.3   3.09              -1197


# Polymorphs of Ba4Cu6Y2O13 (±16 kJ/mol)

a) Fmmm, 348.0 Å³ per formula unit, energy above the lowest 17.6 kJ/mol; a = 7.632 Å, b = 7.779 Å, c = 23.446 Å
   Ba: 9 O at 2.69–2.96 Å
   Y: 8 O at 2.36–2.41 Å
   Cu: 3 to 5 O at 1.81–2.44 Å
   O: 2 Cu at 1.81–2.44 Å, 0 to 2 Y at 2.36–2.41 Å, 2 to 4 Ba at 2.69–2.96 Å
b) Pmmm, 343.5 Å³ per formula unit, energy above the lowest 0.0 kJ/mol; a = 3.857 Å, b = 7.632 Å, c = 11.668 Å
   Ba: 9 O at 2.71–2.95 Å
   Y: 8 O at 2.37–2.39 Å
   Cu: 2 to 5 O at 1.79–2.36 Å
   O: 2 Cu at 1.79–2.36 Å, 2 to 4 Ba at 2.71–2.95 Å, 0 to 2 Y at 2.37–2.39 Å


# Polymorphs of BaMgCuYMnO5 (±1.5 kcal/mol)

a) Imm2, 132.1 Å³ per formula unit, energy above the lowest 0.0 kcal/mol; a = 3.365 Å, b = 4.229 Å, c = 18.562 Å
   Ba: 8 O at 2.70–2.90 Å
   Y: 6 O at 2.17–2.44 Å
   Mg: 6 O at 2.12–2.17 Å
   Mn: 5 O at 2.07–2.26 Å
   Cu: 3 O at 2.03–2.16 Å
   O: 0 to 2 Mn at 2.07–2.26 Å, 0 to 2 Mg at 2.12–2.17 Å, 0 to 4 Ba at 2.70–2.90 Å, 0 to 2 Y at 2.17–2.44 Å, 0 to 2 Cu at 2.03–2.16 Å
b) Pm, 148.7 Å³ per formula unit, energy above the lowest 59.6 kcal/mol; a = 4.090 Å, b = 3.814 Å, c = 9.667 Å, β = 99.5 °
   Ba: 6 O at 2.44–3.02 Å
   Y: 7 O at 2.24–2.59 Å
   Mg: 3 O at 1.89–2.08 Å
   Mn: 5 O at 2.04–2.33 Å
   Cu: 4 O at 1.92–2.20 Å
   O: 0 to 2 Mg at 1.89–2.08 Å, 0 to 2 Mn at 2.04–2.33 Å, 0 to 2 Y at 2.24–2.59 Å, 0 to 2 Cu at 1.92–2.20 Å, 0 to 2 Ba at 2.44–3.02 Å
c) Pmm2, 145.6 Å³ per formula unit, energy above the lowest 77.3 kcal/mol; a = 3.594 Å, b = 4.528 Å, c = 8.950 Å
   Ba: 8 O at 2.55–3.27 Å
   Y: 6 O at 2.21–2.45 Å
   Mg: 3 O at 2.00–2.04 Å
   Mn: 4 O at 1.94–2.28 Å, 1 Cu at 2.59 Å
   Cu: 4 O at 1.80–2.35 Å, 1 Mn at 2.59 Å
   O: 0 to 2 Mn at 1.94–2.28 Å, 0 to 4 Ba at 2.55–3.27 Å, 0 to 2 Y at 2.21–2.45 Å, 0 to 2 Cu at 1.80–2.35 Å, 0 to 2 Mg at 2.00–2.04 Å


# Polymorphs of Ba2CaCo8YO14 (±17 kJ/mol)

1) P1, 350.2 Å³ per formula unit, relative energy 0.0 kJ/mol
   Ba: 12 O at 2.71–3.61 Å
   Ca: 6 O at 2.28–2.37 Å
   Y: 6 O at 2.24–2.28 Å
   Co: 4 O at 1.81–2.01 Å
   O: 2 to 4 Co at 1.81–2.01 Å, 0 to 1 Ca at 2.28–2.37 Å, 0 to 2 Ba at 2.71–3.61 Å, 0 to 1 Y at 2.24–2.28 Å
2) P1, 357.8 Å³ per formula unit, relative energy 247.3 kJ/mol
   Ba: 6 O at 2.51–2.79 Å
   Ca: 6 O at 2.30–2.58 Å
   Y: 6 O at 2.22–2.39 Å
   Co: 4 O at 1.83–2.01 Å
   O: 2 to 4 Co at 1.83–2.01 Å, 0 to 1 Y at 2.22–2.39 Å, 0 to 1 Ba at 2.51–2.79 Å, 0 to 1 Ca at 2.30–2.58 Å